# Relaxed crystal structures (computed, from a machine-learned potential, ±1.2 kcal/mol per atom)

### Ca3C2N4
Space group P-1 (No. 2), 18 atoms in the conventional cell
Cell: a = 5.158 Å, b = 6.306 Å, c = 7.989 Å, α = 82.95 °, β = 78.14 °, γ = 75.00 °
Ca ×2 at 0.1409 0.6780 0.0511; neighbours 6 N at 2.57–2.75 Å
Ca ×2 at 0.6055 0.9730 0.7831; neighbours 6 N at 2.26–2.61 Å
Ca ×2 at 0.7796 0.3797 0.4145; neighbours 5 N at 2.34–2.89 Å
C ×2 at 0.6397 0.6120 0.1677; neighbours 2 N at 1.35 Å
C ×2 at 0.1590 0.0797 0.6293; neighbours 2 N at 1.22–1.24 Å
N ×2 at 0.6300 0.7270 0.0129; neighbours 1 C at 1.36 Å, 5 Ca at 2.26–2.65 Å
N ×2 at 0.1195 0.9615 0.7641; neighbours 1 C at 1.24 Å, 5 Ca at 2.56–2.75 Å
N ×2 at 0.4204 0.6312 0.2955; neighbours 1 C at 1.35 Å, 4 Ca at 2.34–2.60 Å
N ×2 at 0.2096 0.1924 0.4964; neighbours 1 C at 1.22 Å, 3 Ca at 2.41–2.89 Å
Volume 122.5 Å³ per formula unit, formation energy -153 kcal/mol

---

### Pb3In3N5
Space group P-1 (No. 2), 22 atoms in the conventional cell
Cell: a = 6.145 Å, b = 6.811 Å, c = 9.799 Å, α = 76.17 °, β = 86.99 °, γ = 86.69 °
In ×2 at 0.1411 0.6905 0.9424; neighbours 4 N at 2.13–2.26 Å
In ×2 at 0.2824 0.0385 0.5844; neighbours 4 N at 2.15–2.21 Å
In ×2 at 0.8481 0.0848 0.7495; neighbours 4 N at 2.12–2.34 Å
Pb ×2 at 0.2220 0.5768 0.5694; neighbours 3 N at 2.29–2.53 Å
Pb ×2 at 0.3540 0.1888 0.8906; neighbours 3 N at 2.21–2.35 Å
Pb ×2 at 0.2716 0.3593 0.2618; neighbours 3 N at 2.27–2.48 Å
N ×2 at 0.0785 0.8099 0.7234; neighbours 3 In at 2.15–2.34 Å, 2 Pb at 2.48–2.53 Å
N ×2 at 0.0408 0.2849 0.5930; neighbours 2 In at 2.15–2.19 Å, 2 Pb at 2.29–2.32 Å
N ×2 at 0.2165 0.3756 0.0325; neighbours 2 In at 2.15–2.26 Å, 2 Pb at 2.21–2.27 Å
N ×2 at 0.6188 0.9712 0.6335; neighbours 3 In at 2.14–2.20 Å, 1 Pb at 2.32 Å
N ×2 at 0.7200 0.1140 0.9494; neighbours 2 In at 2.12 Å, 2 Pb at 2.33–2.35 Å
Volume 198.6 Å³ per formula unit, formation energy 105 kcal/mol

---

### Li5Fe2C2P2O14
Space group P1 (No. 1), 50 atoms in the conventional cell
Cell: a = 7.970 Å, b = 8.157 Å, c = 8.299 Å, α = 92.51 °, β = 94.74 °, γ = 103.92 °
Li ×1 at 0.7365 0.4809 0.0989; neighbours 4 O at 1.87–2.08 Å
Li ×1 at 0.2143 0.9760 0.1007; neighbours 4 O at 1.91–2.24 Å
Li ×1 at 0.5776 0.1124 0.2732; neighbours 4 O at 2.00–2.09 Å
Li ×1 at 0.3796 0.3714 0.2737; neighbours 5 O at 2.02–2.30 Å
Li ×1 at 0.1079 0.6364 0.2732; neighbours 5 O at 1.98–2.35 Å
Li ×1 at 0.4245 0.9232 0.7340; neighbours 4 O at 1.91–2.13 Å
Li ×1 at 0.6158 0.6393 0.7190; neighbours 5 O at 2.00–2.18 Å
Li ×1 at 0.1203 0.1607 0.7385; neighbours 4 O at 1.94–2.14 Å
Li ×1 at 0.2692 0.5241 0.8952; neighbours 4 O at 1.88–2.09 Å
Li ×1 at 0.7395 0.0269 0.9321; neighbours 4 O at 1.90–2.23 Å
Fe ×1 at 0.4917 0.7366 0.3232; neighbours 6 O at 2.03–2.21 Å
Fe ×1 at 0.9713 0.2166 0.3380; neighbours 6 O at 1.94–2.15 Å
Fe ×1 at 0.0234 0.7693 0.6603; neighbours 6 O at 1.96–2.18 Å
Fe ×1 at 0.5336 0.2737 0.6772; neighbours 6 O at 2.02–2.22 Å
P ×1 at 0.7646 0.5107 0.4102; neighbours 4 O at 1.50–1.55 Å
P ×1 at 0.2613 0.0053 0.4166; neighbours 4 O at 1.53 Å
P ×1 at 0.7435 0.9880 0.5865; neighbours 4 O at 1.53 Å
P ×1 at 0.2400 0.4863 0.5856; neighbours 4 O at 1.51–1.55 Å
C ×1 at 0.5180 0.7898 0.0257; neighbours 3 O at 1.28 Å
C ×1 at 0.0523 0.2806 0.0554; neighbours 3 O at 1.25–1.30 Å
C ×1 at 0.9674 0.7118 0.9462; neighbours 3 O at 1.26–1.30 Å
C ×1 at 0.4540 0.2156 0.9684; neighbours 3 O at 1.28–1.29 Å
O ×1 at 0.4078 0.6612 0.0686; neighbours 1 C at 1.28 Å, 1 Li at 1.88 Å, 1 Fe at 2.18 Å
O ×1 at 0.9195 0.1609 0.0803; neighbours 1 C at 1.29 Å, 1 Li at 1.90 Å, 1 Fe at 2.15 Å
O ×1 at 0.9480 0.6509 0.0817; neighbours 1 C at 1.26 Å, 2 Li at 1.93–1.98 Å
O ×1 at 0.6020 0.9030 0.1354; neighbours 1 C at 1.29 Å, 2 Li at 2.07–2.23 Å, 1 Fe at 2.21 Å
O ×1 at 0.4094 0.1863 0.1110; neighbours 1 C at 1.28 Å, 3 Li at 2.01–2.05 Å
O ×1 at 0.1336 0.3657 0.1873; neighbours 1 C at 1.30 Å, 2 Li at 2.02–2.35 Å, 1 Fe at 2.09 Å
O ×1 at 0.6248 0.5563 0.2930; neighbours 1 P at 1.54 Å, 1 Fe at 2.03 Å, 2 Li at 2.05–2.15 Å
O ×1 at 0.8186 0.3742 0.3051; neighbours 1 P at 1.55 Å, 1 Fe at 1.98 Å, 1 Li at 2.08 Å
O ×1 at 0.3050 0.8722 0.3006; neighbours 1 P at 1.54 Å, 2 Li at 2.05–2.16 Å, 1 Fe at 2.06 Å
O ×1 at 0.1028 0.0451 0.3255; neighbours 1 P at 1.53 Å, 1 Fe at 1.94 Å, 1 Li at 2.24 Å
O ×1 at 0.9263 0.6615 0.4464; neighbours 1 P at 1.55 Å, 1 Fe at 1.96 Å, 1 Li at 2.16 Å
O ×1 at 0.7695 0.0743 0.4272; neighbours 1 P at 1.53 Å, 1 Fe at 1.96 Å, 1 Li at 2.00 Å
O ×1 at 0.2980 0.5597 0.4291; neighbours 1 P at 1.51 Å, 1 Fe at 2.12 Å, 2 Li at 2.14–2.21 Å
O ×1 at 0.4139 0.1629 0.4424; neighbours 1 P at 1.54 Å, 2 Li at 2.09–2.30 Å, 1 Fe at 2.16 Å
O ×1 at 0.6145 0.8148 0.5527; neighbours 1 P at 1.53 Å, 1 Li at 2.03 Å, 1 Fe at 2.07 Å
O ×1 at 0.6965 0.4537 0.5669; neighbours 1 P at 1.50 Å, 1 Fe at 2.02 Å, 1 Li at 2.18 Å
O ×1 at 0.2249 0.9324 0.5812; neighbours 1 P at 1.53 Å, 1 Li at 1.97 Å, 1 Fe at 2.00 Å
O ×1 at 0.1020 0.3169 0.5457; neighbours 1 P at 1.55 Å, 1 Fe at 1.97 Å, 1 Li at 2.11 Å
O ×1 at 0.9173 0.9691 0.6688; neighbours 1 P at 1.54 Å, 1 Li at 1.99 Å, 1 Fe at 2.01 Å
O ×1 at 0.1687 0.6075 0.6927; neighbours 1 P at 1.54 Å, 1 Fe at 1.97 Å, 1 Li at 2.02 Å
O ×1 at 0.6679 0.0926 0.7072; neighbours 1 P at 1.54 Å, 1 Fe at 2.03 Å, 2 Li at 2.04–2.13 Å
O ×1 at 0.3891 0.4515 0.6982; neighbours 1 P at 1.54 Å, 2 Li at 2.06–2.09 Å, 1 Fe at 2.07 Å
O ×1 at 0.8564 0.6582 0.8207; neighbours 1 C at 1.30 Å, 1 Li at 2.00 Å, 1 Fe at 2.05 Å
O ×1 at 0.5488 0.8076 0.8778; neighbours 1 C at 1.28 Å, 3 Li at 1.91–2.05 Å
O ×1 at 0.3637 0.1272 0.8434; neighbours 1 C at 1.29 Å, 2 Li at 2.04–2.14 Å, 1 Fe at 2.20 Å
O ×1 at 0.1021 0.3129 0.9186; neighbours 1 C at 1.25 Å, 2 Li at 1.94 Å
O ×1 at 0.5890 0.3287 0.9428; neighbours 1 C at 1.28 Å, 1 Li at 1.87 Å, 1 Fe at 2.22 Å
O ×1 at 0.1017 0.8292 0.9180; neighbours 1 C at 1.30 Å, 1 Li at 1.91 Å, 1 Fe at 2.18 Å
Volume 260.4 Å³ per formula unit, formation energy -1266 kcal/mol

---

### CsHSi2O5
Space group P2_12_12_1 (No. 19), 36 atoms in the conventional cell
Cell: a = 4.967 Å, b = 8.703 Å, c = 12.937 Å
Cs ×4 at 0.5829 0.2566 0.6926; neighbours 9 O at 3.01–3.39 Å
Si ×4 at 0.5382 0.5695 0.4371; neighbours 4 O at 1.61 Å
Si ×4 at 0.9583 0.0660 0.9282; neighbours 4 O at 1.57–1.64 Å
H ×4 at 0.0219 0.0079 0.7306; neighbours 1 O at 1.03 Å
O ×4 at 0.8850 0.9733 0.8282; neighbours 1 Si at 1.57 Å, 3 Cs at 3.01–3.38 Å
O ×4 at 0.2335 0.5277 0.4719; neighbours 2 Si at 1.62–1.64 Å, 1 Cs at 3.35 Å
O ×4 at 0.1196 0.0317 0.6619; neighbours 1 H at 1.03 Å, 1 Si at 1.61 Å, 3 Cs at 3.05–3.39 Å
O ×4 at 0.0622 0.7509 0.5919; neighbours 2 Si at 1.61–1.63 Å, 1 Cs at 3.30 Å
O ×4 at 0.7646 0.4723 0.0326; neighbours 2 Si at 1.62–1.64 Å, 1 Cs at 3.23 Å
Volume 139.8 Å³ per formula unit, formation energy -564 kcal/mol

---

### C4H12F2INO2
Space group C2/m (No. 12), 88 atoms in the conventional cell
Cell: a = 10.558 Å, b = 14.430 Å, c = 5.217 Å, β = 92.84 °
H ×8 at 0.8621 0.2942 0.0245; neighbours 1 C at 1.09 Å
H ×8 at 0.8562 0.2051 0.2614; neighbours 1 C at 1.09 Å
H ×8 at 0.9777 0.2919 0.2833; neighbours 1 C at 1.08 Å
H ×8 at 0.6390 0.5874 0.0571; neighbours 1 C at 1.09 Å
H ×8 at 0.1399 0.1751 0.2983; neighbours 1 C at 1.09 Å
H ×8 at 0.0190 0.0881 0.2857; neighbours 1 C at 1.09 Å
C ×8 at 0.9176 0.2499 0.1552; neighbours 3 H at 1.08 Å, 1 N at 1.49 Å
C ×8 at 0.0806 0.1308 0.1741; neighbours 3 H at 1.09 Å, 1 N at 1.49 Å
I ×4 at 0.8353 0.5000 0.6336; neighbours 2 O at 1.77 Å, 2 F at 2.00 Å
N ×4 at 0.0000 0.1905 0.0000; neighbours 4 C at 1.49 Å
O ×4 at 0.8747 0.5000 0.3068; neighbours 1 I at 1.78 Å
O ×4 at 0.6675 0.5000 0.6335; neighbours 1 I at 1.77 Å
F ×8 at 0.8346 0.6385 0.6356; neighbours 1 I at 2.00 Å
Volume 198.5 Å³ per formula unit, formation energy -213 kcal/mol

---

### Cs3Rb5Se4O16
Space group Pm (No. 6), 28 atoms in the conventional cell
Cell: a = 8.108 Å, b = 6.187 Å, c = 10.778 Å, β = 90.00 °
Cs ×1 at 0.3339 0.5000 0.4101; neighbours 11 O at 2.92–3.76 Å, 1 Se at 3.56 Å
Cs ×1 at 0.8372 0.5000 0.0900; neighbours 11 O at 2.94–3.71 Å, 2 Se at 3.54–3.59 Å
Cs ×1 at 0.6616 0.0000 0.5912; neighbours 11 O at 2.92–3.70 Å, 2 Se at 3.56–3.59 Å
Rb ×1 at 0.1755 0.0000 0.9126; neighbours 10 O at 2.85–3.46 Å
Rb ×1 at 0.5088 0.5000 0.7948; neighbours 9 O at 2.89–3.37 Å
Rb ×1 at 0.0053 0.5000 0.7057; neighbours 9 O at 2.88–3.39 Å
Rb ×1 at 0.4932 0.0000 0.2040; neighbours 9 O at 2.90–3.38 Å
Rb ×1 at 0.9937 0.0000 0.2954; neighbours 9 O at 2.93–3.37 Å
Se ×1 at 0.2739 0.5000 0.0762; neighbours 4 O at 1.63 Å, 1 Cs at 3.54 Å
Se ×1 at 0.7727 0.5000 0.4191; neighbours 4 O at 1.63 Å, 2 Cs at 3.56–3.59 Å
Se ×1 at 0.7291 0.0000 0.9201; neighbours 4 O at 1.64 Å, 1 Cs at 3.59 Å
Se ×1 at 0.2224 0.0000 0.5839; neighbours 4 O at 1.63–1.65 Å, 1 Cs at 3.56 Å
O ×1 at 0.4754 0.5000 0.0782; neighbours 1 Se at 1.63 Å, 2 Cs at 2.94–3.76 Å, 3 Rb at 3.07–3.38 Å
O ×1 at 0.9742 0.5000 0.4185; neighbours 1 Se at 1.63 Å, 2 Cs at 2.92–3.71 Å, 3 Rb at 3.11–3.37 Å
O ×1 at 0.5273 0.0000 0.9189; neighbours 1 Se at 1.64 Å, 4 Rb at 2.85–3.37 Å, 1 Cs at 3.70 Å
O ×1 at 0.0212 0.0000 0.5786; neighbours 1 Se at 1.63 Å, 1 Cs at 2.92 Å, 3 Rb at 3.06–3.39 Å
O ×1 at 0.2039 0.5000 0.9331; neighbours 1 Se at 1.64 Å, 4 Rb at 2.89–3.11 Å, 1 Cs at 3.42 Å
O ×1 at 0.7012 0.5000 0.5620; neighbours 1 Se at 1.65 Å, 2 Rb at 2.91–2.95 Å, 3 Cs at 3.13–3.40 Å
O ×1 at 0.7993 0.0000 0.0633; neighbours 1 Se at 1.64 Å, 3 Rb at 2.91–3.46 Å, 2 Cs at 3.12 Å
O ×1 at 0.2992 0.0000 0.4424; neighbours 1 Se at 1.65 Å, 2 Rb at 2.94–3.01 Å, 3 Cs at 3.13–3.35 Å
O ×2 at 0.2050 0.7177 0.1467; neighbours 1 Se at 1.64 Å, 3 Rb at 2.93–3.08 Å, 2 Cs at 3.31–3.33 Å
O ×2 at 0.7043 0.2831 0.3479; neighbours 1 Se at 1.64 Å, 2 Rb at 2.90–2.98 Å, 3 Cs at 3.17–3.36 Å
O ×2 at 0.7982 0.2165 0.8490; neighbours 1 Se at 1.64 Å, 3 Rb at 2.88–3.41 Å, 2 Cs at 3.15–3.28 Å
O ×2 at 0.2881 0.7840 0.6573; neighbours 1 Se at 1.64 Å, 3 Rb at 2.91–3.19 Å, 2 Cs at 3.21–3.39 Å
Volume 540.7 Å³ per formula unit, formation energy -1078 kcal/mol

---

### MgCo2Fe4O8
Space group Cm (No. 8), 30 atoms in the conventional cell
Cell: a = 10.240 Å, b = 5.862 Å, c = 6.811 Å, β = 130.77 °
Mg ×2 at 0.8743 0.0000 0.1055; neighbours 6 O at 2.00–2.16 Å
Fe ×2 at 0.6131 0.5000 0.0899; neighbours 6 O at 1.94–2.22 Å, 1 Fe at 2.52 Å
Fe ×2 at 0.6621 0.0000 0.1919; neighbours 6 O at 1.89–2.26 Å
Fe ×2 at 0.8769 0.5000 0.6616; neighbours 4 O at 1.92–2.21 Å
Fe ×2 at 0.8708 0.5000 0.1185; neighbours 6 O at 1.96–2.09 Å, 1 Fe at 2.52 Å
Co ×4 at 0.1109 0.2491 0.6116; neighbours 6 O at 1.96–2.48 Å
O ×4 at 0.8262 0.2483 0.2869; neighbours 3 Fe at 1.98–2.22 Å, 1 Mg at 2.16 Å, 1 Co at 2.23 Å
O ×2 at 0.1175 0.5000 0.8297; neighbours 2 Fe at 1.92–2.20 Å, 1 Mg at 2.00 Å, 2 Co at 2.06 Å
O ×2 at 0.1235 0.5000 0.4276; neighbours 2 Fe at 1.89–2.00 Å, 2 Co at 1.99 Å
O ×2 at 0.1238 0.0000 0.8159; neighbours 2 Fe at 1.94–1.96 Å, 2 Co at 1.96 Å
O ×4 at 0.4295 0.7667 0.9616; neighbours 4 Fe at 2.05–2.26 Å, 1 Mg at 2.11 Å, 1 Co at 2.48 Å
O ×2 at 0.1294 0.0000 0.4139; neighbours 2 Fe at 1.92–2.10 Å, 1 Mg at 2.02 Å, 2 Co at 2.08 Å
Volume 154.8 Å³ per formula unit, formation energy -537 kcal/mol

---

### NaTc3
Space group Fm-3m (No. 225), 16 atoms in the conventional cell
Cell: a = 6.191 Å
Na ×4 at 0.0000 0.0000 0.5000; neighbours 14 Tc at 2.68–3.10 Å
Tc ×8 at 0.7500 0.2500 0.2500; neighbours 10 Tc at 2.68–3.10 Å, 4 Na at 2.68 Å
Tc ×4 at 0.0000 0.0000 0.0000; neighbours 8 Tc at 2.68 Å, 6 Na at 3.10 Å
Volume 59.3 Å³ per formula unit, formation energy 74 kcal/mol